# Isostructural M5Ge3, M = Ce, Pr, Nd, Sm, Tb, Dy, Ho, Tm and Lu, P6_3/mcm (No. 193) (computed, machine-learned potential, ±5 kJ/mol per atom)

compound	a (Å)	c (Å)	volume per formula unit (Å³)	M–Ge distance (Å)	formation energy from the elements (kJ/mol)
Ce5Ge3	8.871	6.576	224.1	3.04	-596
Pr5Ge3	8.801	6.598	221.3	3.02	-624
Nd5Ge3	8.742	6.549	216.7	3.00	-638
Sm5Ge3	8.648	6.455	209.0	2.97	-656
Tb5Ge3	8.495	6.357	198.6	2.92	-684
Dy5Ge3	8.433	6.318	194.6	2.90	-691
Ho5Ge3	8.382	6.286	191.2	2.89	-698
Tm5Ge3	8.306	6.232	186.2	2.86	-694
Lu5Ge3	8.232	6.163	180.8	2.84	-690


# Isostructural G3Ge4, G = Tb, Dy, Ho and Tm, Cmcm (No. 63) (±1.2 kcal/mol per atom)

compound  a (Å)  b (Å)   c (Å)   volume per formula unit (Å³)  G–Ge distance (Å)  energy of formation (kcal/mol)
Tb3Ge4    4.053  10.633  14.169  152.6                         2.90               −141
Dy3Ge4    4.038  10.578  14.128  150.8                         2.88               −140
Ho3Ge4    4.019  10.529  14.085  149.0                         2.86               −140
Tm3Ge4    3.980  10.460  14.024  146.0                         2.83               −135


# Relaxed crystal structures (±5 kJ/mol per atom)

NdVGe3
Space group P6_3/mmc (No. 194), 10 atoms in the conventional cell
Cell: a = 6.163 Å, c = 5.612 Å
Nd ×2 at 0.6667 0.3333 0.2500
V ×2 at 0.0000 0.0000 0.0000
Ge ×6 at 0.1955 0.3910 0.2500
Volume 92.3 Å³ per formula unit, formation energy -295 kJ/mol

Nd2Zn15Ge2
Space group R-3m (No. 166), 57 atoms in the conventional cell
Cell: a = 9.196 Å, c = 12.862 Å
Nd ×6 at 0.6667 0.3333 0.6645
Zn ×9 at 0.5000 0.5000 0.5000
Zn ×18 at 0.6472 0.9806 0.6667
Zn ×18 at 0.8263 0.6527 0.8252
Ge ×6 at 0.6667 0.3333 0.4324
Volume 314.0 Å³ per formula unit, formation energy -426 kJ/mol

Nd2Zn3Ge6
Space group Cmcm (No. 63), 44 atoms in the conventional cell
Cell: a = 5.889 Å, b = 24.443 Å, c = 5.886 Å
Nd ×4 at 0.0000 0.1064 0.2500
Nd ×4 at 0.5000 0.1068 0.7500
Zn ×4 at 0.5000 0.3396 0.2500
Zn ×8 at 0.7641 0.5000 0.0000
Ge ×4 at 0.0000 0.0586 0.7500
Ge ×16 at 0.7854 0.2990 0.5355
Ge ×4 at 0.5000 0.0694 0.2500
Volume 211.8 Å³ per formula unit, formation energy -516 kJ/mol

Ni5Ge3
Space group C2/c (No. 15), 32 atoms in the conventional cell
Cell: a = 10.761 Å, b = 6.690 Å, c = 6.323 Å, β = 121.05 °
Ni ×8 at 0.9257 0.7442 0.8515
Ni ×4 at 0.2500 0.7500 0.5000
Ni ×8 at 0.3273 0.4140 0.4149
Ge ×4 at 0.0000 0.8933 0.2500
Ge ×8 at 0.1504 0.4340 0.5487
Volume 97.5 Å³ per formula unit, formation energy -277 kJ/mol

Ni7Ge4
Space group P-6m2 (No. 187), 11 atoms in the conventional cell
Cell: a = 3.947 Å, c = 9.958 Å
Ni ×2 at 0.3333 0.6667 0.8731
Ni ×2 at 0.3333 0.6667 0.3788
Ni ×1 at 0.0000 0.0000 0.0000
Ni ×2 at 0.6667 0.3333 0.7455
Ge ×2 at 0.0000 0.0000 0.7419
Ge ×1 at 0.6667 0.3333 0.5000
Ge ×1 at 0.6667 0.3333 0.0000
Volume 134.4 Å³ per formula unit, formation energy -336 kJ/mol

Ni19Ge12
Space group C2 (No. 5), 62 atoms in the conventional cell
Cell: a = 11.551 Å, b = 6.664 Å, c = 9.990 Å, β = 90.13 °
Ni ×2 at 0.5000 0.1707 0.0000
Ni ×4 at 0.5010 0.5016 0.7560
Ni ×4 at 0.8337 0.5006 0.7516
Ni ×4 at 0.8306 0.1699 0.4999
Ni ×4 at 0.6603 0.3255 0.6257
Ni ×4 at 0.6710 0.3234 0.8769
Ni ×4 at 0.6754 0.3457 0.1238
Ni ×4 at 0.6618 0.3347 0.3741
Ni ×4 at 0.5041 0.8424 0.6259
Ni ×4 at 0.5091 0.8347 0.8771
Ge ×2 at 0.5000 0.4772 0.5000
Ge ×2 at 0.5000 0.5221 0.0000
Ge ×4 at 0.5158 0.1518 0.7515
Ge ×4 at 0.8505 0.5176 0.5011
Ge ×4 at 0.8241 0.4953 0.9975
Ge ×4 at 0.8183 0.1525 0.7497
Ge ×4 at 0.8319 0.1994 0.2499
Volume 384.5 Å³ per formula unit, formation energy -1055 kJ/mol

NiGe3
Space group Pm-3m (No. 221), 4 atoms in the conventional cell
Cell: a = 3.983 Å
Ni ×1 at 0.5000 0.5000 0.5000
Ge ×3 at 0.5000 0.0000 0.0000
Volume 63.2 Å³ per formula unit, formation energy 130 kJ/mol

Ni4Ge
Space group R-3m (No. 166), 15 atoms in the conventional cell
Cell: a = 2.624 Å, c = 29.099 Å
Ni ×6 at 0.0000 0.0000 0.6014
Ni ×6 at 0.6667 0.3333 0.5332
Ge ×3 at 0.3333 0.6667 0.6667
Volume 57.8 Å³ per formula unit, formation energy 29 kJ/mol


# AX6Ge6, space group P6/mmm: volume per formula unit in Å³ (±2%)

| A \ X | Cr | Mn | Fe | Co |
| --- | --- | --- | --- | --- |
| Tb | 188.4 | 189.4 |  | 175.0 |
| Dy | 187.9 | 188.9 |  | 174.4 |
| Ho | 187.4 | 188.4 |  | 174.0 |
| Er | 187.0 | 187.9 | 181.7 | 173.6 |
| Tm |  | 187.5 |  | 173.1 |
| Lu |  |  | 180.6 | 172.7 |


# Relaxed crystal structures (±0.05 eV/atom)

RbGeIO6
Space group P312 (No. 149), 9 atoms in the conventional cell
Cell: a = 5.006 Å, c = 6.335 Å
Rb ×1 at 0.6667 0.3333 0.0000
Ge ×1 at 0.0000 0.0000 0.5000
I ×1 at 0.3333 0.6667 0.5000
O ×6 at 0.0503 0.7142 0.3325
Volume 137.5 Å³ per formula unit, formation energy -1.238 eV/atom

---

RbGeI3
Space group Pm-3m (No. 221), 5 atoms in the conventional cell
Cell: a = 5.818 Å
Rb ×1 at 0.0000 0.0000 0.0000
Ge ×1 at 0.5000 0.5000 0.5000
I ×3 at 0.0000 0.5000 0.5000
Volume 197.0 Å³ per formula unit, formation energy -0.847 eV/atom

---

Ge2S3I2
Space group P-3 (No. 147), 28 atoms in the conventional cell
Cell: a = 10.499 Å, c = 9.385 Å
Ge ×6 at 0.8259 0.2849 0.2658
Ge ×2 at 0.3333 0.6667 0.4357
S ×6 at 0.6143 0.1089 0.1771
S ×6 at 0.1608 0.7189 0.4992
I ×6 at 0.0136 0.2242 0.1789
I ×2 at 0.6667 0.3333 0.8292
Volume 224.0 Å³ per formula unit, formation energy -0.398 eV/atom

---

In3Ge
Space group P6_3/mmc (No. 194), 8 atoms in the conventional cell
Cell: a = 6.426 Å, c = 5.286 Å
In ×6 at 0.3392 0.1696 0.7500
Ge ×2 at 0.6667 0.3333 0.2500
Volume 94.5 Å³ per formula unit, formation energy 0.147 eV/atom

---

In6IrGe2O8
Space group Fm-3m (No. 225), 68 atoms in the conventional cell
Cell: a = 10.038 Å
In ×24 at 0.7505 0.0000 0.5000
Ge ×8 at 0.7500 0.7500 0.2500
Ir ×4 at 0.0000 0.0000 0.0000
O ×32 at 0.8534 0.8534 0.3534
Volume 252.9 Å³ per formula unit, formation energy -1.496 eV/atom

---

In7IrGeO8
Space group F-43m (No. 216), 68 atoms in the conventional cell
Cell: a = 10.077 Å
In ×24 at 0.7495 0.5000 0.5000
In ×4 at 0.7500 0.2500 0.2500
Ge ×4 at 0.7500 0.2500 0.7500
Ir ×4 at 0.0000 0.0000 0.0000
O ×16 at 0.6484 0.3516 0.6484
O ×16 at 0.6296 0.6296 0.6296
Volume 255.8 Å³ per formula unit, formation energy -1.591 eV/atom

---

K4In3Ge20
Space group Pm-3n (No. 223), 54 atoms in the conventional cell
Cell: a = 10.918 Å
K ×6 at 0.7500 0.5000 0.0000
K ×2 at 0.5000 0.5000 0.5000
In ×6 at 0.0000 0.5000 0.2500
Ge ×16 at 0.1835 0.8165 0.1835
Ge ×24 at 0.3000 0.1150 0.0000
Volume 650.7 Å³ per formula unit, formation energy -0.129 eV/atom

---

KInGe2O6
Space group C2/c (No. 15), 40 atoms in the conventional cell
Cell: a = 10.275 Å, b = 9.459 Å, c = 5.598 Å, β = 105.01 °
K ×4 at 0.5000 0.8110 0.2500
In ×4 at 0.5000 0.3975 0.2500
Ge ×8 at 0.2853 0.9105 0.7115
O ×8 at 0.6488 0.9839 0.0219
O ×8 at 0.6518 0.7439 0.7138
O ×8 at 0.8899 0.0718 0.3699
Volume 131.4 Å³ per formula unit, formation energy -2.052 eV/atom


# Relaxed crystal structures (±1.2 kcal/mol per atom)

HoSnGe
Space group Cmcm (No. 63), 12 atoms in the conventional cell
Cell: a = 4.212 Å, b = 16.076 Å, c = 4.020 Å
Ho ×4 at 0.0000 0.0949 0.7500; neighbours 6 Ge at 2.99–3.18 Å, 4 Sn at 3.20–3.27 Å, 6 Ho at 3.65–4.21 Å
Sn ×4 at 0.5000 0.2446 0.7500; neighbours 4 Sn at 2.92 Å, 4 Ho at 3.20–3.27 Å
Ge ×4 at 0.0000 0.4467 0.7500; neighbours 2 Ge at 2.64 Å, 6 Ho at 2.99–3.18 Å
Volume 68.1 Å³ per formula unit, formation energy -50 kcal/mol

---

HoZnGe
Space group P6_3/mmc (No. 194), 12 atoms in the conventional cell
Cell: a = 4.183 Å, c = 15.477 Å
Ho ×2 at 0.0000 0.0000 0.7500; neighbours 6 Zn at 2.90 Å, 6 Ge at 3.20 Å, 8 Ho at 3.87–4.18 Å
Ho ×2 at 0.0000 0.0000 0.5000; neighbours 6 Ge at 2.99 Å, 6 Zn at 3.32 Å, 8 Ho at 3.87–4.18 Å
Zn ×4 at 0.6667 0.3333 0.6468; neighbours 3 Ge at 2.47 Å, 6 Ho at 2.90–3.32 Å
Ge ×4 at 0.6667 0.3333 0.1140; neighbours 3 Zn at 2.47 Å, 6 Ho at 2.99–3.20 Å
Volume 58.6 Å³ per formula unit, formation energy -52 kcal/mol

---

GeI2
Space group P-6m2 (No. 187), 3 atoms in the conventional cell
Cell: a = 4.058 Å, c = 7.829 Å
Ge ×1 at 0.3333 0.6667 0.5000; neighbours 6 I at 3.03 Å
I ×2 at 0.6667 0.3333 0.7449; neighbours 3 Ge at 3.03 Å
Volume 111.6 Å³ per formula unit, formation energy -11 kcal/mol

---

GeI4
Space group Pa-3 (No. 205), 40 atoms in the conventional cell
Cell: a = 11.848 Å
Ge ×8 at 0.6290 0.6290 0.6290; neighbours 4 I at 2.50 Å
I ×8 at 0.7509 0.7509 0.7509; neighbours 1 Ge at 2.50 Å
I ×24 at 0.5116 0.5030 0.7521; neighbours 1 Ge at 2.51 Å
Volume 207.9 Å³ per formula unit, formation energy -38 kcal/mol

---

K2GeI6O18
Space group R-3 (No. 148), 81 atoms in the conventional cell
Cell: a = 11.063 Å, c = 11.254 Å
K ×6 at 0.0000 0.0000 0.3261; neighbours 9 O at 2.75–2.93 Å
Ge ×3 at 0.0000 0.0000 0.0000; neighbours 6 O at 1.89 Å
I ×18 at 0.0753 0.7217 0.5592; neighbours 4 O at 1.80–2.46 Å
O ×18 at 0.2556 0.7449 0.5642; neighbours 1 I at 1.88 Å, 1 Ge at 1.89 Å, 1 K at 2.93 Å
O ×18 at 0.8149 0.7191 0.3043; neighbours 1 I at 1.80 Å, 1 K at 2.75 Å
O ×18 at 0.1267 0.8586 0.4516; neighbours 2 I at 1.80–2.46 Å, 1 K at 2.93 Å
Volume 397.6 Å³ per formula unit, formation energy -484 kcal/mol

---

La2GeI2
Space group R-3m (No. 166), 15 atoms in the conventional cell
Cell: a = 4.443 Å, c = 32.299 Å
La ×6 at 0.0000 0.0000 0.6147; neighbours 3 Ge at 3.07 Å, 3 I at 3.28 Å
Ge ×3 at 0.6667 0.3333 0.3333; neighbours 6 La at 3.07 Å
I ×6 at 0.3333 0.6667 0.4488; neighbours 3 La at 3.28 Å
Volume 184.1 Å³ per formula unit, formation energy -165 kcal/mol


# Isostructural ZGe3, Z = Ca, Sr and Ba, I4/mmm (No. 139) (±0.05 eV per atom)

| compound | a (Å) | c (Å) | volume per formula unit (Å³) | Z–Ge distance (Å) | formation energy (eV per formula unit) |
| --- | --- | --- | --- | --- | --- |
| CaGe3 | 7.634 | 11.223 | 81.8 | 3.08 | -0.94 |
| SrGe3 | 7.707 | 11.978 | 88.9 | 3.25 | -1.14 |
| BaGe3 | 7.763 | 12.690 | 95.6 | 3.41 | -1.38 |


# Isostructural T7Ge6, T = Ca, Sr and Ba, Pnma (No. 62) (±5 kJ/mol per atom)

| compound | a (Å) | b (Å) | c (Å) | T–Ge distance (Å) | energy of formation (kJ/mol) |
| --- | --- | --- | --- | --- | --- |
| Ca7Ge6 | 7.387 | 22.239 | 8.049 | 2.93 | −813 |
| Sr7Ge6 | 7.748 | 23.478 | 8.504 | 3.10 | −803 |
| Ba7Ge6 | 8.050 | 24.559 | 8.968 | 3.24 | −806 |